Crystal structure (computed, from a machine-learned potential, ±3 kJ/mol per atom)

### K2ErCPO7
Space group P2_1/m (No. 11), 24 atoms in the conventional cell
Cell: a = 5.594 Å, b = 7.024 Å, c = 9.932 Å, β = 90.56 °
K ×4 at 0.2484 0.4801 0.2837; neighbours 7 O at 2.56–3.36 Å
Er ×2 at 0.7080 0.7500 0.1233; neighbours 6 O at 2.23–2.31 Å
P ×2 at 0.7887 0.2500 0.0675; neighbours 4 O at 1.53 Å
C ×2 at 0.7647 0.7500 0.3945; neighbours 3 O at 1.24–1.31 Å
O ×2 at 0.2009 0.2500 0.4818; neighbours 1 C at 1.24 Å, 2 K at 2.56 Å
O ×2 at 0.5538 0.7500 0.3381; neighbours 1 C at 1.30 Å, 1 Er at 2.31 Å, 2 K at 2.60 Å
O ×2 at 0.9411 0.7500 0.3082; neighbours 1 C at 1.31 Å, 1 Er at 2.24 Å, 2 K at 2.57 Å
O ×4 at 0.7047 0.0699 0.1406; neighbours 1 P at 1.53 Å, 1 Er at 2.25 Å, 2 K at 2.95–3.36 Å
O ×2 at 0.3172 0.7500 0.0769; neighbours 1 P at 1.55 Å, 1 Er at 2.23 Å, 2 K at 2.82 Å
O ×2 at 0.0650 0.2500 0.0597; neighbours 1 P at 1.55 Å, 1 Er at 2.23 Å, 2 K at 2.93 Å
Volume 195.1 Å³ per formula unit, formation energy -3080 kJ/mol